Relaxed crystal structures (calculated, from a machine-learned potential, ±1.2 kcal/mol per atom)

### CrFe2Si
Space group Fm-3m (No. 225), 16 atoms in the conventional cell
Cell: a = 5.613 Å
Cr ×4 at 0.5000 0.0000 0.0000; neighbours 8 Fe at 2.43 Å, 6 Si at 2.81 Å
Fe ×8 at 0.7500 0.7500 0.7500; neighbours 4 Cr at 2.43 Å, 4 Si at 2.43 Å, 6 Fe at 2.81 Å
Si ×4 at 0.0000 0.0000 0.0000; neighbours 8 Fe at 2.43 Å, 6 Cr at 2.81 Å
Volume 44.2 Å³ per formula unit, formation energy -14 kcal/mol

### Lu4V5B18
Space group Pm (No. 6), 108 atoms in the conventional cell
Cell: a = 8.902 Å, b = 3.362 Å, c = 33.656 Å, β = 90.01 °
Lu: neighbours 12 to 14 B at 2.46–2.71 Å, 2 to 6 V at 2.83–3.41 Å, 3 to 8 Lu at 3.13–4.59 Å
V: neighbours 10 to 12 B at 2.21–2.45 Å, 3 to 5 V at 2.68–3.36 Å, 3 to 4 Lu at 2.83–3.41 Å
B: neighbours 3 B at 1.67–1.94 Å, 0 to 4 V at 2.21–2.45 Å, 2 to 6 Lu at 2.46–2.71 Å
Volume 251.8 Å³ per formula unit, formation energy -469 kcal/mol

### CsCuS6
Space group P-1 (No. 2), 32 atoms in the conventional cell
Cell: a = 7.051 Å, b = 10.520 Å, c = 11.118 Å, α = 74.41 °, β = 86.49 °, γ = 78.98 °
Cs ×2 at 0.8304 0.6970 0.5770; neighbours 15 S at 3.59–4.38 Å
Cs ×2 at 0.6763 0.2988 0.9277; neighbours 16 S at 3.55–4.29 Å
Cu ×2 at 0.5975 0.4903 0.3889; neighbours 4 S at 2.31–2.38 Å
Cu ×2 at 0.1542 0.5012 0.8716; neighbours 4 S at 2.28–2.36 Å
S ×2 at 0.3843 0.6224 0.7647; neighbours 1 S at 2.08 Å, 2 Cu at 2.31–2.33 Å, 4 Cs at 3.68–4.38 Å
S ×2 at 0.1902 0.8036 0.7290; neighbours 2 S at 2.05–2.08 Å, 2 Cs at 3.63–3.80 Å
S ×2 at 0.3204 0.9365 0.5961; neighbours 2 S at 2.05–2.07 Å, 2 Cs at 3.79–4.01 Å
S ×2 at 0.2142 0.9371 0.4259; neighbours 2 S at 2.05–2.07 Å, 2 Cs at 3.79–4.04 Å
S ×2 at 0.4095 0.8009 0.3590; neighbours 2 S at 2.05–2.08 Å, 2 Cs at 3.73–3.75 Å
S ×2 at 0.7012 0.3757 0.5898; neighbours 1 S at 2.08 Å, 2 Cu at 2.32 Å, 3 Cs at 3.62–3.74 Å
S ×2 at 0.1575 0.3938 0.7176; neighbours 1 S at 2.07 Å, 2 Cu at 2.29–2.38 Å, 4 Cs at 3.59–4.27 Å
S ×2 at 0.1017 0.2002 0.7586; neighbours 2 S at 2.06 Å, 2 Cs at 3.57–3.62 Å
S ×2 at 0.2943 0.0787 0.8917; neighbours 2 S at 2.06–2.08 Å, 2 Cs at 3.91–3.97 Å
S ×2 at 0.1628 0.0822 0.0640; neighbours 2 S at 2.06–2.08 Å, 2 Cs at 3.88–3.93 Å
S ×2 at 0.7005 0.8001 0.8621; neighbours 2 S at 2.06 Å, 2 Cs at 3.55–3.63 Å
S ×2 at 0.8421 0.6032 0.9204; neighbours 1 S at 2.07 Å, 2 Cu at 2.28–2.36 Å, 4 Cs at 3.59–4.29 Å
Volume 194.9 Å³ per formula unit, formation energy -79 kcal/mol